Relaxed crystal structures (calculated, machine-learned potential, ±5 kJ/mol per atom)

Ho2Co12P7
Space group P-6 (No. 174), 21 atoms in the conventional cell
Cell: a = 8.980 Å, c = 3.571 Å
Ho ×1; neighbours 9 P at 2.81–3.73 Å, 12 Co at 2.91–3.39 Å, 2 Ho at 3.57 Å
Ho ×1; neighbours 9 P at 2.83–3.73 Å, 12 Co at 2.94–3.17 Å, 2 Ho at 3.57 Å
Co ×3; neighbours 4 P at 2.14–2.27 Å, 7 Co at 2.51–2.68 Å, 1 Ho at 3.06 Å
Co ×3; neighbours 4 P at 2.24–2.29 Å, 5 Co at 2.55–2.60 Å, 3 Ho at 2.94–3.11 Å
Co ×3; neighbours 5 P at 2.24–2.54 Å, 9 Co at 2.60–3.12 Å, 1 Ho at 3.39 Å
Co ×3; neighbours 4 P at 2.23–2.29 Å, 5 Co at 2.51–2.71 Å, 3 Ho at 2.91–3.17 Å
P ×1; neighbours 9 Co at 2.14–2.54 Å
P ×3; neighbours 7 Co at 2.24–2.29 Å, 3 Ho at 2.83–3.73 Å
P ×3; neighbours 7 Co at 2.19–2.44 Å, 3 Ho at 2.81–3.73 Å
Volume 249.3 Å³ per formula unit, formation energy -1650 kJ/mol

---

Ho5Co19P12
Space group P-62m (No. 189), 36 atoms in the conventional cell
Cell: a = 11.961 Å, c = 3.647 Å
Ho ×2; neighbours 6 P at 2.80 Å, 12 Co at 2.98–3.51 Å, 2 Ho at 3.65 Å
Ho ×3; neighbours 8 P at 2.82–3.66 Å, 10 Co at 2.88–3.09 Å, 4 Ho at 3.65–3.85 Å
Co ×6; neighbours 4 P at 2.21–2.33 Å, 5 Co at 2.59–2.74 Å, 3 Ho at 2.98–3.09 Å
Co ×3; neighbours 5 P at 2.23–2.58 Å, 8 Co at 2.65–2.74 Å, 2 Ho at 3.51 Å
Co ×6; neighbours 4 P at 2.25–2.32 Å, 5 Co at 2.59–2.65 Å, 3 Ho at 2.97–3.00 Å
Co ×3; neighbours 4 P at 2.19–2.22 Å, 6 Co at 2.59–2.67 Å, 2 Ho at 3.00 Å
Co ×1; neighbours 3 P at 2.16 Å, 6 Ho at 2.88 Å
P ×6; neighbours 7 Co at 2.19–2.58 Å, 3 Ho at 2.80–3.66 Å
P ×3; neighbours 5 Co at 2.16–2.25 Å, 4 Ho at 2.85 Å
P ×3; neighbours 7 Co at 2.23–2.33 Å, 2 Ho at 2.82 Å
Volume 451.9 Å³ per formula unit, formation energy -3182 kJ/mol

---

HoRuCo
Space group Imma (No. 74), 12 atoms in the conventional cell
Cell: a = 5.127 Å, b = 5.142 Å, c = 7.422 Å
Ho ×4; neighbours 6 Co at 3.02–3.07 Å, 6 Ru at 3.02–3.06 Å, 4 Ho at 3.15–3.18 Å
Co ×4; neighbours 2 Co at 2.56 Å, 4 Ru at 2.60 Å, 6 Ho at 3.02–3.07 Å
Ru ×4; neighbours 2 Ru at 2.57 Å, 4 Co at 2.60 Å, 6 Ho at 3.02–3.06 Å
Volume 48.9 Å³ per formula unit, formation energy -76 kJ/mol

---

Ho5CoSb2
Space group Pnma (No. 62), 32 atoms in the conventional cell
Cell: a = 11.893 Å, b = 8.732 Å, c = 7.750 Å
Ho ×4; neighbours 2 Co at 2.68–3.94 Å, 4 Sb at 3.11 Å, 12 Ho at 3.38–4.38 Å
Ho ×4; neighbours 1 Co at 2.93 Å, 4 Sb at 3.07 Å, 10 Ho at 3.37–4.43 Å
Ho ×4; neighbours 1 Co at 2.66 Å, 4 Sb at 3.15–3.18 Å, 12 Ho at 3.64–4.38 Å
Ho ×8; neighbours 2 Co at 2.73–2.85 Å, 3 Sb at 3.24–3.43 Å, 10 Ho at 3.28–4.12 Å
Co ×4; neighbours 8 Ho at 2.66–3.94 Å
Sb ×8; neighbours 9 Ho at 3.07–3.43 Å
Volume 201.2 Å³ per formula unit, formation energy -637 kJ/mol